Crystal structures of NaCo2O3 (calculated, from a machine-learned potential, ±0.9 kcal/mol)

1) Cc, 75.7 Å³ per formula unit, energy above the lowest 0.2 kcal/mol; a = 10.205 Å, b = 5.820 Å, c = 5.099 Å, β = 90.7 °
   Na (0.001, 0.674, 0.993): 5 O at 2.28–2.73 Å
   Co (0.330, 0.664, 0.017): 4 O at 1.93–1.97 Å
   Co (0.167, 0.831, 0.510): 4 O at 1.80–1.92 Å
   O (0.005, 0.718, 0.461): 2 Co at 1.80–1.93 Å, 3 Na at 2.29–2.73 Å
   O (0.305, 0.652, 0.399): 3 Co at 1.85–1.97 Å, 1 Na at 2.28 Å
   O (0.192, 0.133, 0.382): 3 Co at 1.89–1.95 Å, 1 Na at 2.33 Å

2) P2_1, 75.7 Å³ per formula unit, energy above the lowest 0.0 kcal/mol; a = 5.804 Å, b = 5.091 Å, c = 5.868 Å, β = 119.2 °
   Na (0.997, 0.992, 0.329): 5 O at 2.28–2.73 Å
   Co (0.337, 0.517, 0.328): 4 O at 1.93–1.97 Å
   Co (0.331, 0.010, 0.006): 4 O at 1.80–1.92 Å
   O (0.389, 0.382, 0.044): 3 Co at 1.90–1.96 Å, 1 Na at 2.31 Å
   O (0.389, 0.900, 0.331): 3 Co at 1.85–1.97 Å, 1 Na at 2.32 Å
   O (0.986, 0.459, 0.276): 2 Co at 1.80–1.93 Å, 3 Na at 2.28–2.73 Å